# Relaxed crystal structures (calculated, machine-learned potential, ±0.05 eV/atom)

### YIn
Space group Pm-3m (No. 221), 2 atoms in the conventional cell
Cell: a = 3.718 Å
Y ×1 at 0.5000 0.5000 0.5000; neighbours 8 In at 3.22 Å, 6 Y at 3.72 Å
In ×1 at 0.0000 0.0000 0.0000; neighbours 8 Y at 3.22 Å
Volume 51.4 Å³ per formula unit, formation energy -0.595 eV/atom

### Y2In
Space group P6_3/mmc (No. 194), 6 atoms in the conventional cell
Cell: a = 5.342 Å, c = 6.719 Å
Y ×2 at 0.0000 0.0000 0.0000; neighbours 8 Y at 3.36–3.51 Å, 6 In at 3.51 Å
Y ×2 at 0.3333 0.6667 0.7500; neighbours 5 In at 3.08–3.36 Å, 12 Y at 3.51–4.56 Å
In ×2 at 0.3333 0.6667 0.2500; neighbours 11 Y at 3.08–3.51 Å
Volume 83.0 Å³ per formula unit, formation energy -0.476 eV/atom

### YIn
Space group P4/mmm (No. 123), 2 atoms in the conventional cell
Cell: a = 3.474 Å, c = 4.245 Å
Y ×1 at 0.0000 0.0000 0.0000; neighbours 8 In at 3.25 Å, 6 Y at 3.47–4.25 Å
In ×1 at 0.5000 0.5000 0.5000; neighbours 8 Y at 3.25 Å, 4 In at 3.47 Å
Volume 51.2 Å³ per formula unit, formation energy -0.595 eV/atom

### Y2ZnIn
Space group Fm-3m (No. 225), 16 atoms in the conventional cell
Cell: a = 7.297 Å
Y ×8 at 0.2500 0.2500 0.2500; neighbours 4 In at 3.16 Å, 4 Zn at 3.16 Å, 6 Y at 3.65 Å
Zn ×4 at 0.0000 0.5000 0.5000; neighbours 8 Y at 3.16 Å
In ×4 at 0.5000 0.5000 0.5000; neighbours 8 Y at 3.16 Å
Volume 97.1 Å³ per formula unit, formation energy -0.499 eV/atom

### YbIn
Space group Pm-3m (No. 221), 2 atoms in the conventional cell
Cell: a = 3.793 Å
Yb ×1 at 0.5000 0.5000 0.5000; neighbours 8 In at 3.28 Å, 6 Yb at 3.79 Å
In ×1 at 0.0000 0.0000 0.0000; neighbours 8 Yb at 3.28 Å
Volume 54.6 Å³ per formula unit, formation energy -0.534 eV/atom

### Zn3In
Space group Cmcm (No. 63), 16 atoms in the conventional cell
Cell: a = 5.351 Å, b = 12.476 Å, c = 4.277 Å
Zn ×4 at 0.0000 0.1239 0.2500; neighbours 6 Zn at 2.63–2.80 Å, 4 In at 2.84–3.06 Å
Zn ×8 at 0.7595 0.4293 0.2500; neighbours 7 Zn at 2.57–2.80 Å, 3 In at 2.98–3.17 Å
In ×4 at 0.0000 0.2988 0.7500; neighbours 10 Zn at 2.84–3.17 Å
Volume 71.4 Å³ per formula unit, formation energy 0.061 eV/atom

### Zr2In3
Space group I4_1/amd (No. 141), 40 atoms in the conventional cell, origin choice 2
Cell: a = 6.820 Å, c = 20.110 Å
Zr ×16 at 0.0000 0.4786 0.1647; neighbours 8 In at 3.05–3.42 Å, 4 Zr at 3.07–3.70 Å
In ×16 at 0.5000 0.0331 0.1789; neighbours 5 In at 2.95–3.01 Å, 5 Zr at 3.11–3.42 Å
In ×8 at 0.0000 0.5000 0.0000; neighbours 6 In at 2.95–3.41 Å, 6 Zr at 3.05–3.32 Å
Volume 116.9 Å³ per formula unit, formation energy -0.052 eV/atom

### Zr3In
Space group Pm-3m (No. 221), 4 atoms in the conventional cell
Cell: a = 4.434 Å
Zr ×3 at 0.0000 0.5000 0.0000; neighbours 4 In at 3.14 Å, 8 Zr at 3.14 Å
In ×1 at 0.5000 0.5000 0.5000; neighbours 12 Zr at 3.14 Å
Volume 87.2 Å³ per formula unit, formation energy -0.320 eV/atom